## Crystal structures (calculated, ±0.03 eV per atom)

Nd4Si2S3O7
Space group I4_1/amd (No. 141), 128 atoms in the conventional cell, origin choice 2
Cell: a = 11.864 Å, c = 14.020 Å
Nd ×16 at 0.6713 0.4213 0.6250; neighbours 6 O at 2.46–2.59 Å, 3 S at 2.87–2.92 Å
Nd ×16 at 0.7634 0.2500 0.4074; neighbours 4 O at 2.36–3.22 Å, 5 S at 2.83–3.40 Å
Si ×16 at 0.6242 0.7500 0.1525; neighbours 4 O at 1.62–1.64 Å
S ×4 at 0.0000 0.2500 0.8750; neighbours 4 Nd at 2.87 Å
S ×4 at 0.0000 0.7500 0.6250; neighbours 4 Nd at 2.84 Å
S ×16 at 0.8513 0.0000 0.5000; neighbours 6 Nd at 2.83–3.40 Å
O ×8 at 0.5000 0.7500 0.6468; neighbours 2 Si at 1.63 Å, 2 Nd at 3.22 Å
O ×16 at 0.7719 0.2500 0.5755; neighbours 1 Si at 1.64 Å, 3 Nd at 2.36–2.46 Å
O ×32 at 0.6405 0.1306 0.7930; neighbours 1 Si at 1.62 Å, 3 Nd at 2.46–2.59 Å
Volume 246.7 Å³ per formula unit, formation energy -51.95 eV per formula unit

---

Nd2Ti2S2O5
Space group I4/mmm (No. 139), 22 atoms in the conventional cell
Cell: a = 3.826 Å, c = 22.935 Å
Nd ×4 at 0.5000 0.5000 0.8339; neighbours 4 O at 2.48 Å, 5 S at 2.84–2.99 Å
Ti ×4 at 0.5000 0.5000 0.5781; neighbours 5 O at 1.79–1.96 Å, 1 S at 2.88 Å
S ×4 at 0.5000 0.5000 0.7036; neighbours 5 Nd at 2.84–2.99 Å, 1 Ti at 2.88 Å
O ×8 at 0.0000 0.5000 0.9028; neighbours 2 Ti at 1.96 Å, 2 Nd at 2.48 Å
O ×2 at 0.5000 0.5000 0.5000; neighbours 2 Ti at 1.79 Å
Volume 167.9 Å³ per formula unit, formation energy -34.85 eV per formula unit